Relaxed crystal structures (computed, ±0.05 eV per atom)

Co2C3N6
Space group R-3c (No. 167), 66 atoms in the conventional cell
Cell: a = 5.201 Å, c = 27.229 Å
Co ×12 at 0.6667 0.3333 0.1682; neighbours 6 N at 1.92–1.99 Å
C ×18 at 0.6776 0.0000 0.2500; neighbours 2 N at 1.22 Å
N ×36 at 0.7051 0.0419 0.2056; neighbours 1 C at 1.22 Å, 2 Co at 1.92–1.99 Å
Volume 106.3 Å³ per formula unit, formation energy 3.38 eV per formula unit
Same arrangement of atoms: Fe2C3N6, Cr2C3N6, Rh2C3N6, Al2C3N6

Co2C3N6
Space group C2/m (No. 12), 22 atoms in the conventional cell
Cell: a = 15.450 Å, b = 2.946 Å, c = 4.967 Å, β = 103.97 °
Co ×4 at 0.1680 0.0000 0.8403; neighbours 6 N at 1.87–2.01 Å
C ×4 at 0.3270 0.0000 0.6630; neighbours 2 N at 1.19–1.26 Å
C ×2 at 0.0000 0.0000 0.0000; neighbours 2 N at 1.22 Å
N ×4 at 0.1552 0.5000 0.5581; neighbours 1 C at 1.19 Å, 2 Co at 2.01 Å
N ×4 at 0.1993 0.5000 0.1150; neighbours 1 C at 1.26 Å, 3 Co at 1.99–2.01 Å
N ×4 at 0.0462 0.0000 0.8317; neighbours 1 C at 1.22 Å, 1 Co at 1.87 Å
Volume 109.7 Å³ per formula unit, formation energy 4.77 eV per formula unit

CoC6N9
Space group Cmcm (No. 63), 64 atoms in the conventional cell
Cell: a = 7.036 Å, b = 11.906 Å, c = 10.525 Å
Co ×4 at 0.0000 0.2805 0.7500; neighbours 6 N at 2.06 Å
C ×8 at 0.8407 0.6070 0.7500; neighbours 2 N at 1.17–1.29 Å
C ×16 at 0.3409 0.6414 0.4241; neighbours 2 N at 1.17–1.29 Å
N ×4 at 0.0000 0.5527 0.7500; neighbours 2 C at 1.29 Å
N ×8 at 0.6909 0.6493 0.7500; neighbours 1 C at 1.17 Å, 1 Co at 2.06 Å
N ×8 at 0.0000 0.1265 0.4833; neighbours 2 C at 1.29 Å
N ×16 at 0.1908 0.6536 0.3787; neighbours 1 C at 1.17 Å, 1 Co at 2.06 Å
Volume 220.4 Å³ per formula unit, formation energy 9.77 eV per formula unit

CoC2N2
Space group P-1 (No. 2), 20 atoms in the conventional cell
Cell: a = 4.946 Å, b = 4.951 Å, c = 11.086 Å, α = 101.17 °, β = 101.21 °, γ = 90.56 °
Co ×2 at 0.5667 0.3121 0.6269; neighbours 2 C at 1.87 Å, 2 N at 1.91 Å
Co ×2 at 0.6829 0.9343 0.8795; neighbours 2 C at 1.87 Å, 3 N at 1.91–2.60 Å
C ×2 at 0.9466 0.3089 0.6260; neighbours 1 N at 1.16 Å, 1 Co at 1.88 Å
C ×2 at 0.4312 0.0659 0.3746; neighbours 1 N at 1.17 Å, 1 Co at 1.87 Å
C ×2 at 0.6857 0.5558 0.8796; neighbours 1 N at 1.16 Å, 1 Co at 1.87 Å
C ×2 at 0.9399 0.0704 0.1236; neighbours 1 N at 1.16 Å, 1 Co at 1.87 Å
N ×2 at 0.1816 0.3092 0.6274; neighbours 1 C at 1.16 Å, 1 Co at 1.91 Å
N ×2 at 0.4318 0.3015 0.3746; neighbours 1 C at 1.17 Å, 1 Co at 1.92 Å
N ×2 at 0.6835 0.3190 0.8750; neighbours 1 C at 1.16 Å, 1 Co at 1.92 Å
N ×2 at 0.7029 0.0682 0.1194; neighbours 1 C at 1.16 Å, 2 Co at 1.91–2.60 Å
Volume 65.2 Å³ per formula unit, formation energy 1.59 eV per formula unit